Relaxed crystal structure (calculated, from a machine-learned potential, ±5 kJ/mol per atom)

### NaHO
Space group P2_1 (No. 4), 6 atoms in the conventional cell
Cell: a = 3.432 Å, b = 3.345 Å, c = 5.403 Å, β = 106.65 °
Na ×2 at 0.1641 0.8020 0.8100
H ×2 at 0.4529 0.9202 0.4160
O ×2 at 0.3586 0.7777 0.2547
Volume 29.7 Å³ per formula unit, formation energy −439 kJ/mol